## Relaxed crystal structures (computed, ±0.7 kcal/mol per atom)

### Na4AlInSi2SO12
Space group P1 (No. 1), 126 atoms in the conventional cell
Cell: a = 8.829 Å, b = 8.840 Å, c = 21.588 Å, α = 89.39 °, β = 89.11 °, γ = 60.83 °
Na: neighbours 6 to 8 O at 2.27–3.04 Å
Al: neighbours 5 to 6 O at 1.75–2.13 Å
In: neighbours 6 O at 2.03–2.42 Å
Si: neighbours 4 O at 1.60–1.65 Å
S: neighbours 4 O at 1.45–1.48 Å
O: neighbours 0 to 1 S at 1.45–1.48 Å, 0 to 1 Al at 1.75–2.13 Å, 1 to 4 Na at 2.27–3.04 Å, 0 to 1 Si at 1.60–1.65 Å, 0 to 1 In at 2.03–2.42 Å
Volume 245.2 Å³ per formula unit, formation energy −1205 kcal/mol

### Na6Al4In4Si3S9O48
Space group P1 (No. 1), 222 atoms in the conventional cell
Cell: a = 8.530 Å, b = 14.714 Å, c = 21.933 Å, α = 90.28 °, β = 90.56 °, γ = 90.05 °
Na: neighbours 5 to 9 O at 2.19–3.05 Å
Al: neighbours 5 to 6 O at 1.70–2.28 Å
In: neighbours 6 O at 1.95–2.41 Å
Si: neighbours 4 O at 1.59–1.65 Å
S: neighbours 4 O at 1.44–1.49 Å
O: neighbours 0 to 1 Si at 1.59–1.65 Å, 0 to 1 Al at 1.70–2.28 Å, 0 to 2 Na at 2.19–3.05 Å, 0 to 1 S at 1.44–1.49 Å, 0 to 1 In at 1.95–2.41 Å
Volume 917.5 Å³ per formula unit, formation energy −3695 kcal/mol

### Na6Al2In2Si3S3O24
Space group P1 (No. 1), 120 atoms in the conventional cell
Cell: a = 8.761 Å, b = 8.797 Å, c = 21.851 Å, α = 88.67 °, β = 87.17 °, γ = 60.35 °
Na: neighbours 5 to 8 O at 2.20–3.00 Å
Al: neighbours 4 to 6 O at 1.73–2.24 Å
In: neighbours 6 to 7 O at 1.99–2.58 Å
Si: neighbours 4 O at 1.60–1.67 Å
S: neighbours 4 O at 1.43–1.50 Å
O: neighbours 0 to 1 Si at 1.60–1.67 Å, 0 to 1 Al at 1.73–2.24 Å, 0 to 3 Na at 2.20–3.00 Å, 0 to 1 S at 1.43–1.50 Å, 0 to 1 In at 1.99–2.58 Å
Volume 487.3 Å³ per formula unit, formation energy −2187 kcal/mol

### AlInO3
Space group Pnma (No. 62), 20 atoms in the conventional cell
Cell: a = 5.212 Å, b = 7.355 Å, c = 5.023 Å
Al ×4 at 0.0000 0.0000 0.0000
In ×4 at 0.4436 0.7500 0.0188
O ×4 at 0.9542 0.2500 0.1129
O ×8 at 0.7002 0.5596 0.1969
Volume 48.1 Å³ per formula unit, formation energy −307 kcal/mol

### Al11InO17
Space group P6_3/mmc (No. 194), 58 atoms in the conventional cell
Cell: a = 5.577 Å, c = 22.776 Å
Al ×12 at 0.8327 0.6655 0.3947
Al ×4 at 0.6667 0.3333 0.6752
Al ×4 at 0.6667 0.3333 0.5248
Al ×2 at 0.0000 0.0000 0.5000
In ×2 at 0.6667 0.3333 0.2500
O ×12 at 0.8431 0.6862 0.5491
O ×12 at 0.5017 0.4983 0.3564
O ×2 at 0.6667 0.3333 0.7500
O ×4 at 0.0000 0.0000 0.6397
O ×4 at 0.6667 0.3333 0.4453
Volume 306.8 Å³ per formula unit, formation energy −2221 kcal/mol

### AlInO3
Space group P6_3/mmc (No. 194), 10 atoms in the conventional cell
Cell: a = 3.232 Å, c = 11.830 Å
Al ×2 at 0.3333 0.6667 0.7500
In ×2 at 0.0000 0.0000 0.5000
O ×2 at 0.0000 0.0000 0.7500
O ×4 at 0.3333 0.6667 0.9087
Volume 53.5 Å³ per formula unit, formation energy −308 kcal/mol